Isostructural ThT, T = Co, Rh and Ir, Cmcm (No. 63) (computed, ±1.5 kcal/mol per atom)

compound	a (Å)	b (Å)	c (Å)	volume per formula unit (Å³)	energy of formation (kcal/mol)
ThCo	3.701	11.078	4.066	41.7	-13
ThRh	3.862	11.307	4.163	45.4	-42
ThIr	3.888	11.181	4.225	45.9	-42

* * *

Isostructural Th3X, X = V, Nb and Ta, P6_3/mmc (No. 194) (±0.07 eV per atom)

compound,a (Å),c (Å),volume per formula unit (Å³),energy of formation (eV per formula unit)
Th3V,6.829,5.576,112.6,1.38
Th3Nb,6.775,5.720,113.7,1.14
Th3Ta,6.779,5.687,113.2,1.26

* * *

Isostructural ATh, A = Tb, Ho, Er and Lu, R-3m (No. 166) (±1.5 kcal/mol per atom)

TbTh: a 3.549 Å; c 17.286 Å; volume per formula unit 62.8 Å³; formation energy 0 kcal/mol. HoTh: a 3.534 Å; c 17.203 Å; volume per formula unit 62.0 Å³; formation energy 0 kcal/mol. ErTh: a 3.529 Å; c 17.181 Å; volume per formula unit 61.8 Å³; formation energy -1 kcal/mol. LuTh: a 3.520 Å; c 17.052 Å; volume per formula unit 61.0 Å³; formation energy 0 kcal/mol.